Relaxed crystal structures (calculated, ±0.05 eV/atom)

### MgCo6O8F4
Space group P1 (No. 1), 19 atoms in the conventional cell
Cell: a = 5.545 Å, b = 5.693 Å, c = 7.319 Å, α = 105.96 °, β = 97.64 °, γ = 114.67 °
Mg ×1 at 0.6537 0.4925 0.6734; neighbours 1 F at 1.94 Å, 5 O at 1.95–2.17 Å
Co ×1 at 0.6714 0.5012 0.1706; neighbours 4 O at 1.86–1.93 Å, 2 F at 2.10–2.33 Å
Co ×1 at 0.6629 0.9975 0.6613; neighbours 3 O at 1.77–1.91 Å, 3 F at 1.94–2.09 Å
Co ×1 at 0.3420 0.9742 0.3288; neighbours 4 O at 1.82–1.92 Å, 2 F at 2.07–2.11 Å
Co ×1 at 0.3055 0.5987 0.9003; neighbours 5 O at 1.78–2.04 Å
Co ×1 at 0.0278 0.4561 0.4732; neighbours 4 O at 1.84–1.92 Å, 1 F at 1.96 Å
Co ×1 at 0.0143 0.0228 0.0175; neighbours 3 O at 1.82–1.92 Å, 3 F at 1.96–2.06 Å
O ×1 at 0.3915 0.6499 0.6500; neighbours 3 Co at 1.89–2.02 Å, 1 Mg at 2.01 Å
O ×1 at 0.0428 0.6460 0.3053; neighbours 3 Co at 1.84–1.87 Å
O ×1 at 0.2544 0.8660 0.0554; neighbours 3 Co at 1.78–1.92 Å
O ×1 at 0.4085 0.0952 0.5972; neighbours 2 Co at 1.77–1.82 Å, 1 Mg at 1.95 Å
O ×1 at 0.9458 0.3545 0.6884; neighbours 3 Co at 1.87–2.00 Å, 1 Mg at 2.08 Å
O ×1 at 0.6418 0.3282 0.3648; neighbours 3 Co at 1.92 Å, 1 Mg at 2.17 Å
O ×1 at 0.3033 0.3401 0.0278; neighbours 3 Co at 1.82–1.94 Å
O ×1 at 0.7062 0.6773 0.9776; neighbours 3 Co at 1.90–2.04 Å, 1 Mg at 2.11 Å
F ×1 at 0.6099 0.8112 0.3594; neighbours 3 Co at 2.07–2.10 Å
F ×1 at 0.9271 0.8670 0.7129; neighbours 2 Co at 1.94–2.06 Å, 1 Mg at 1.94 Å
F ×1 at 0.7576 0.1678 0.9677; neighbours 3 Co at 1.96–2.33 Å
F ×1 at 0.0836 0.1572 0.3093; neighbours 3 Co at 1.96–2.11 Å
Volume 193.6 Å³ per formula unit, formation energy -1.566 eV/atom

### SmB2
Space group P6/mmm (No. 191), 3 atoms in the conventional cell
Cell: a = 3.288 Å, c = 4.019 Å
Sm ×1 at 0.0000 0.0000 0.0000; neighbours 12 B at 2.76 Å, 8 Sm at 3.29–4.02 Å
B ×2 at 0.3333 0.6667 0.5000; neighbours 3 B at 1.90 Å, 6 Sm at 2.76 Å
Volume 37.6 Å³ per formula unit, formation energy -0.507 eV/atom

### LiCuPO4
Space group Cc (No. 9), 84 atoms in the conventional cell
Cell: a = 7.536 Å, b = 12.405 Å, c = 9.248 Å, β = 93.29 °
Li ×4 at 0.1452 0.0983 0.7493; neighbours 4 O at 1.87–2.03 Å
Li ×4 at 0.7702 0.0260 0.7443; neighbours 4 O at 1.88–2.05 Å
Li ×4 at 0.5919 0.6294 0.2506; neighbours 4 O at 1.89–2.21 Å
Cu ×4 at 0.4336 0.0371 0.5224; neighbours 5 O at 1.95–2.10 Å
Cu ×4 at 0.3069 0.2870 0.5498; neighbours 4 O at 1.88–2.20 Å
Cu ×4 at 0.7269 0.2158 0.5218; neighbours 5 O at 1.94–2.33 Å
P ×4 at 0.4917 0.1613 0.8277; neighbours 4 O at 1.52–1.59 Å
P ×4 at 0.0022 0.9988 0.9992; neighbours 4 O at 1.52–1.57 Å
P ×4 at 0.5075 0.1665 0.2249; neighbours 4 O at 1.52–1.55 Å
O ×4 at 0.1772 0.0485 0.5618; neighbours 1 P at 1.53 Å, 1 Li at 1.87 Å, 1 Cu at 1.99 Å
O ×4 at 0.3739 0.0673 0.8698; neighbours 1 P at 1.53 Å, 1 Cu at 1.95 Å, 1 Li at 2.03 Å
O ×4 at 0.3131 0.1931 0.1812; neighbours 1 P at 1.53 Å, 1 Cu at 1.94 Å, 1 Li at 1.98 Å
O ×4 at 0.5666 0.0591 0.1643; neighbours 1 P at 1.52 Å, 1 Li at 1.97 Å, 1 Cu at 2.00 Å
O ×4 at 0.6858 0.1438 0.8804; neighbours 1 P at 1.53 Å, 1 Cu at 1.96 Å, 1 Li at 2.05 Å
O ×4 at 0.4862 0.1678 0.6560; neighbours 1 P at 1.59 Å, 3 Cu at 2.06–2.33 Å
O ×4 at 0.4963 0.4957 0.8339; neighbours 1 P at 1.53 Å, 3 Li at 1.89 Å
O ×4 at 0.5301 0.1609 0.3929; neighbours 1 P at 1.55 Å, 2 Cu at 1.97–2.10 Å
O ×4 at 0.8445 0.0593 0.5591; neighbours 1 P at 1.52 Å, 1 Li at 1.88 Å, 1 Cu at 2.15 Å
O ×4 at 0.4209 0.2682 0.8799; neighbours 1 P at 1.52 Å, 1 Cu at 2.03 Å, 1 Li at 2.21 Å
O ×4 at 0.5036 0.6201 0.0473; neighbours 1 P at 1.57 Å, 1 Cu at 1.88 Å, 1 Li at 1.96 Å
O ×4 at 0.6257 0.2573 0.1733; neighbours 1 P at 1.53 Å, 1 Cu at 1.91 Å, 1 Li at 1.93 Å
Volume 71.9 Å³ per formula unit, formation energy -2.095 eV/atom

Relaxed crystal structures (±5 kJ/mol per atom)

LiVPO4
Space group Pnma (No. 62), 28 atoms in the conventional cell
Cell: a = 9.242 Å, b = 6.183 Å, c = 4.871 Å
Li ×4 at 0.6686 0.2500 0.9887
V ×4 at 0.5000 0.0000 0.5000
P ×4 at 0.6789 0.7500 0.9879
O ×4 at 0.6378 0.7500 0.2981
O ×4 at 0.6543 0.2500 0.4335
O ×8 at 0.6206 0.5454 0.8559
Volume 69.6 Å³ per formula unit, formation energy -1722 kJ/mol

Pd2AuBi
Space group Fm-3m (No. 225), 16 atoms in the conventional cell
Cell: a = 6.531 Å
Bi ×4 at 0.0000 0.5000 0.5000
Pd ×8 at 0.2500 0.2500 0.2500
Au ×4 at 0.0000 0.0000 0.5000
Volume 69.6 Å³ per formula unit, formation energy -82 kJ/mol

Mg2NiPt
Space group I4/mmm (No. 139), 8 atoms in the conventional cell
Cell: a = 4.190 Å, c = 6.645 Å
Mg ×4 at 0.0000 0.5000 0.7500
Ni ×2 at 0.0000 0.0000 0.0000
Pt ×2 at 0.5000 0.5000 0.0000
Volume 58.3 Å³ per formula unit, formation energy -193 kJ/mol

Li3BiP2O8
Space group C2/c (No. 15), 56 atoms in the conventional cell
Cell: a = 8.979 Å, b = 4.613 Å, c = 15.117 Å, β = 97.85 °
Li ×8 at 0.1718 0.5465 0.6806
Li ×4 at 0.5000 0.5601 0.7500
Bi ×4 at 0.5000 0.5000 0.5000
P ×8 at 0.1554 0.5441 0.8727
O ×8 at 0.0245 0.7668 0.8519
O ×8 at 0.1280 0.3819 0.9563
O ×8 at 0.1626 0.3401 0.7933
O ×8 at 0.1953 0.2101 0.6066
Volume 155.1 Å³ per formula unit, formation energy -3201 kJ/mol

La19Mn19O60
Space group P1 (No. 1), 98 atoms in the conventional cell
Cell: a = 9.472 Å, b = 10.889 Å, c = 12.317 Å, α = 76.70 °, β = 75.02 °, γ = 73.42 °
La: neighbours 12 O at 2.38–3.28 Å
Mn: neighbours 6 O at 1.83–2.11 Å
O: neighbours 1 to 2 Mn at 1.83–2.11 Å, 3 to 4 La at 2.38–3.28 Å
Volume 1159.3 Å³ per formula unit, formation energy -27782 kJ/mol

Ca3GeO4F
Space group Pnma (No. 62), 36 atoms in the conventional cell
Cell: a = 5.061 Å, b = 7.526 Å, c = 13.177 Å
Ca ×4 at 0.2478 0.7500 0.4132
Ca ×8 at 0.2468 0.5064 0.1695
Ge ×4 at 0.7329 0.7500 0.5820
O ×4 at 0.3706 0.7500 0.5831
O ×8 at 0.2451 0.0359 0.3445
O ×4 at 0.2458 0.7500 0.0616
F ×4 at 0.9980 0.7500 0.2500
Volume 125.5 Å³ per formula unit, formation energy -2517 kJ/mol